Crystal structures (computed, machine-learned potential, ±0.07 eV/atom)

### SmAg2Si2
Space group I4/mmm (No. 139), 10 atoms in the conventional cell
Cell: a = 4.164 Å, c = 10.627 Å
Sm ×2 at 0.5000 0.5000 0.5000
Si ×4 at 0.5000 0.5000 0.1081
Ag ×4 at 0.0000 0.5000 0.2500
Volume 92.1 Å³ per formula unit, formation energy -0.427 eV/atom

### Mg14ZrV
Space group P-6m2 (No. 187), 16 atoms in the conventional cell
Cell: a = 6.356 Å, c = 10.033 Å
Mg ×3 at 0.6747 0.8374 0.0000
Mg ×3 at 0.6654 0.8327 0.5000
Mg ×6 at 0.8280 0.1720 0.2539
Mg ×2 at 0.3333 0.6667 0.2428
Zr ×1 at 0.6667 0.3333 0.0000
V ×1 at 0.6667 0.3333 0.5000
Volume 351.0 Å³ per formula unit, formation energy 0.107 eV/atom

### Cs3PuH4O7
Space group P2_1/c (No. 14), 60 atoms in the conventional cell
Cell: a = 6.646 Å, b = 11.619 Å, c = 14.021 Å, β = 117.05 °
Cs ×4 at 0.2429 0.8772 0.4444
Cs ×4 at 0.5216 0.7190 0.7480
Cs ×4 at 0.9604 0.0407 0.1306
Pu ×4 at 0.8803 0.7052 0.0931
H ×4 at 0.1935 0.5203 0.1300
H ×4 at 0.5371 0.8804 0.0552
H ×4 at 0.4115 0.5412 0.2950
H ×4 at 0.5568 0.5772 0.4165
O ×4 at 0.9883 0.7899 0.2215
O ×4 at 0.7092 0.6140 0.1400
O ×4 at 0.7762 0.6171 0.9665
O ×4 at 0.0504 0.7979 0.0468
O ×4 at 0.1831 0.5775 0.1776
O ×4 at 0.5724 0.8309 0.0095
O ×4 at 0.5436 0.5181 0.3625
Volume 241.1 Å³ per formula unit, formation energy -1.868 eV/atom

### MgAgAu2
Space group Fm-3m (No. 225), 16 atoms in the conventional cell
Cell: a = 6.461 Å
Mg ×4 at 0.0000 0.0000 0.0000
Ag ×4 at 0.0000 0.0000 0.5000
Au ×8 at 0.2500 0.2500 0.7500
Volume 67.4 Å³ per formula unit, formation energy -0.296 eV/atom

### ErAgSn2
Space group P4/mmm (No. 123), 4 atoms in the conventional cell
Cell: a = 4.548 Å, c = 4.313 Å
Er ×1 at 0.0000 0.0000 0.0000
Ag ×1 at 0.5000 0.5000 0.0000
Sn ×2 at 0.0000 0.5000 0.5000
Volume 89.2 Å³ per formula unit, formation energy -0.507 eV/atom

### SrEr2S4
Space group Pnma (No. 62), 28 atoms in the conventional cell
Cell: a = 11.857 Å, b = 3.955 Å, c = 14.178 Å
Sr ×4 at 0.7575 0.7500 0.8389
Er ×4 at 0.4319 0.7500 0.8891
Er ×4 at 0.4187 0.7500 0.3986
S ×4 at 0.2074 0.7500 0.3259
S ×4 at 0.1294 0.7500 0.0259
S ×4 at 0.0225 0.7500 0.7840
S ×4 at 0.4146 0.7500 0.0780
Volume 166.2 Å³ per formula unit, formation energy -2.474 eV/atom

### LiCuF3
Space group Amm2 (No. 38), 40 atoms in the conventional cell
Cell: a = 8.853 Å, b = 6.514 Å, c = 7.356 Å
Li ×4 at 0.0000 0.2644 0.7455
Li ×2 at 0.0000 0.5000 0.9929
Li ×2 at 0.5000 0.5000 0.4685
Cu ×4 at 0.6671 0.5000 0.0272
Cu ×4 at 0.8206 0.5000 0.5027
F ×4 at 0.0000 0.1899 0.9912
F ×8 at 0.6741 0.2017 0.0094
F ×4 at 0.1382 0.5000 0.7931
F ×2 at 0.5000 0.5000 0.8665
F ×2 at 0.5000 0.5000 0.2252
F ×4 at 0.1486 0.5000 0.1832
Volume 53.0 Å³ per formula unit, formation energy -2.307 eV/atom

### Ca2ZnH4As2O10
Space group P-1 (No. 2), 19 atoms in the conventional cell
Cell: a = 5.552 Å, b = 5.882 Å, c = 6.946 Å, α = 108.16 °, β = 97.25 °, γ = 109.21 °
Ca ×2 at 0.1502 0.2929 0.7632
Zn ×1 at 0.5000 0.0000 0.0000
As ×2 at 0.1733 0.3346 0.2463
H ×2 at 0.4224 0.8419 0.3085
H ×2 at 0.6515 0.1231 0.3965
O ×2 at 0.9044 0.2377 0.0470
O ×2 at 0.4247 0.0458 0.7247
O ×2 at 0.2149 0.6424 0.3844
O ×2 at 0.1428 0.1556 0.3925
O ×2 at 0.4265 0.3450 0.1311
Volume 196.8 Å³ per formula unit, formation energy -1.974 eV/atom